Relaxed crystal structures (calculated, machine-learned potential, ±0.05 eV/atom)

ZnIn2Se4
Space group Fd-3m (No. 227), 56 atoms in the conventional cell
Cell: a = 11.070 Å
Zn ×8; neighbours 4 Se at 2.49 Å
In ×16; neighbours 6 Se at 2.72 Å
Se ×32; neighbours 1 Zn at 2.49 Å, 3 In at 2.72 Å
Volume 169.6 Å³ per formula unit, formation energy −0.713 eV/atom
Same arrangement of atoms: MgLa2S4, MgRh2O4, CdY2Se4, CdTm2Se4

In3Si
Space group P6_3/mmc (No. 194), 8 atoms in the conventional cell
Cell: a = 6.387 Å, c = 5.197 Å
In ×6; neighbours 8 In at 3.11–3.27 Å, 2 Si at 3.16 Å
Si ×2; neighbours 6 In at 3.16 Å
Volume 91.8 Å³ per formula unit, formation energy 0.293 eV/atom

Sm3In
Space group Pm-3m (No. 221), 4 atoms in the conventional cell
Cell: a = 4.845 Å
Sm ×3; neighbours 4 In at 3.43 Å, 14 Sm at 3.43–4.85 Å
In ×1; neighbours 12 Sm at 3.43 Å
Volume 113.8 Å³ per formula unit, formation energy −0.384 eV/atom
Same arrangement of atoms: Pm3Al, TbTh3, NdTh3, Ho3Bi